# Crystal structures (calculated, from a machine-learned potential, ±0.05 eV per atom)

Ti3O5
Space group Cmc2_1 (No. 36), 32 atoms in the conventional cell
Cell: a = 3.776 Å, b = 9.872 Å, c = 9.942 Å
Ti ×4 at 0.0000 0.3016 0.2504; neighbours 6 O at 1.93–2.17 Å
Ti ×4 at 0.5000 0.1296 0.0612; neighbours 6 O at 1.82–2.22 Å, 1 Ti at 2.88 Å
Ti ×4 at 0.0000 0.3648 0.9393; neighbours 6 O at 1.96–2.22 Å, 1 Ti at 2.88 Å
O ×4 at 0.0000 0.2732 0.7427; neighbours 4 Ti at 2.03–2.15 Å
O ×4 at 0.5000 0.0554 0.8826; neighbours 3 Ti at 1.92–1.96 Å
O ×4 at 0.0000 0.4555 0.1217; neighbours 3 Ti at 1.82–2.02 Å
O ×4 at 0.0000 0.1863 0.4338; neighbours 4 Ti at 1.96–2.22 Å
O ×4 at 0.5000 0.3189 0.5683; neighbours 4 Ti at 1.96–2.22 Å
Volume 92.7 Å³ per formula unit, formation energy -25.37 eV per formula unit

CsRb2AsCl6
Space group Fm-3m (No. 225), 40 atoms in the conventional cell
Cell: a = 11.217 Å
Cs ×4 at 0.0000 0.5000 0.5000; neighbours 6 Cl at 3.14 Å
Rb ×8 at 0.7500 0.2500 0.7500; neighbours 12 Cl at 3.98 Å
As ×4 at 0.0000 0.5000 0.0000; neighbours 6 Cl at 2.47 Å
Cl ×24 at 0.7198 0.5000 0.5000; neighbours 1 As at 2.47 Å, 1 Cs at 3.14 Å, 4 Rb at 3.98 Å
Volume 352.9 Å³ per formula unit, formation energy -15.87 eV per formula unit
Same arrangement of atoms: CsK2ScCl6, K2HgAlBr6, K2HgCrF6, Rb2KBiF6

NaScCl4
Space group Pbcn (No. 60), 24 atoms in the conventional cell
Cell: a = 6.105 Å, b = 15.391 Å, c = 6.334 Å
Na ×4 at 0.5000 0.1802 0.7500; neighbours 6 Cl at 2.76–2.83 Å
Sc ×4 at 0.5000 0.4294 0.7500; neighbours 6 Cl at 2.39–2.57 Å
Cl ×8 at 0.7620 0.1787 0.1047; neighbours 1 Sc at 2.39 Å, 2 Na at 2.76 Å
Cl ×8 at 0.2715 0.5495 0.9259; neighbours 2 Sc at 2.50–2.57 Å, 1 Na at 2.83 Å
Volume 148.8 Å³ per formula unit, formation energy -14.16 eV per formula unit

Ce3Cu
Space group P-4m2 (No. 115), 4 atoms in the conventional cell
Cell: a = 4.524 Å, c = 4.870 Å
Ce ×2 at 0.5000 0.0000 0.5828; neighbours 14 Ce at 3.04–4.87 Å, 4 Cu at 3.04–3.63 Å
Ce ×1 at 0.0000 0.0000 0.0000; neighbours 14 Ce at 3.04–4.87 Å, 4 Cu at 3.20 Å
Cu ×1 at 0.5000 0.5000 0.0000; neighbours 12 Ce at 3.04–3.63 Å
Volume 99.7 Å³ per formula unit, formation energy 0.29 eV per formula unit

Sr2Cu2NiYO7
Space group Ima2 (No. 46), 52 atoms in the conventional cell
Cell: a = 22.683 Å, b = 5.437 Å, c = 5.362 Å
Sr ×8 at 0.6514 0.5115 0.9897; neighbours 9 O at 2.41–3.04 Å
Y ×4 at 0.5000 0.0000 0.4868; neighbours 8 O at 2.36–2.42 Å
Cu ×8 at 0.5733 0.4999 0.4866; neighbours 5 O at 1.92–2.31 Å
Ni ×4 at 0.7500 0.0696 0.0331; neighbours 4 O at 1.84–1.89 Å
O ×4 at 0.7500 0.3840 0.8826; neighbours 2 Ni at 1.89 Å, 2 Sr at 2.41 Å
O ×8 at 0.5617 0.7478 0.7385; neighbours 2 Cu at 1.93 Å, 2 Y at 2.36–2.38 Å, 2 Sr at 2.76 Å
O ×8 at 0.5647 0.2513 0.2350; neighbours 2 Cu at 1.92 Å, 2 Y at 2.40–2.42 Å, 2 Sr at 2.76–2.79 Å
O ×8 at 0.6748 0.9617 0.9686; neighbours 1 Ni at 1.84 Å, 1 Cu at 2.31 Å, 4 Sr at 2.51–3.04 Å
Volume 165.3 Å³ per formula unit, formation energy -28.21 eV per formula unit

Mg2FeNb2O8
Space group C2/c (No. 15), 52 atoms in the conventional cell
Cell: a = 18.907 Å, b = 5.930 Å, c = 5.119 Å, β = 90.41 °
Mg ×8 at 0.2713 0.1420 0.7473; neighbours 6 O at 1.97–2.39 Å
Nb ×8 at 0.1162 0.1679 0.7526; neighbours 6 O at 1.81–2.35 Å
Fe ×4 at 0.5000 0.1529 0.7500; neighbours 6 O at 2.10–2.15 Å
O ×8 at 0.0707 0.1103 0.4176; neighbours 2 Nb at 1.94–2.05 Å, 1 Fe at 2.12 Å
O ×8 at 0.0599 0.3751 0.9080; neighbours 1 Nb at 1.81 Å, 2 Fe at 2.10–2.15 Å
O ×8 at 0.1870 0.1027 0.0436; neighbours 3 Mg at 2.01–2.39 Å, 2 Nb at 2.03–2.35 Å
O ×8 at 0.1910 0.6450 0.1154; neighbours 1 Nb at 1.93 Å, 3 Mg at 1.97–2.08 Å
Volume 143.5 Å³ per formula unit, formation energy -35.79 eV per formula unit

NaTaO3
Space group P4/mbm (No. 127), 10 atoms in the conventional cell
Cell: a = 5.463 Å, c = 3.944 Å
Na ×2 at 0.5000 0.0000 0.5000; neighbours 8 O at 2.50–2.73 Å
Ta ×2 at 0.5000 0.5000 0.0000; neighbours 6 O at 1.97 Å
O ×4 at 0.1978 0.6978 0.0000; neighbours 2 Ta at 1.97 Å, 2 Na at 2.50 Å
O ×2 at 0.5000 0.5000 0.5000; neighbours 2 Ta at 1.97 Å, 4 Na at 2.73 Å
Volume 58.9 Å³ per formula unit, formation energy -14.47 eV per formula unit

Ag6MgV2O8
Space group P1 (No. 1), 17 atoms in the conventional cell
Cell: a = 5.141 Å, b = 5.824 Å, c = 9.061 Å, α = 97.03 °, β = 100.09 °, γ = 115.96 °
Mg ×1 at 0.9939 0.5027 0.0891; neighbours 4 O at 1.93–1.99 Å
V ×1 at 0.3988 0.6559 0.8390; neighbours 4 O at 1.68–1.76 Å
V ×1 at 0.4094 0.2290 0.2303; neighbours 4 O at 1.69–1.76 Å
Ag ×1 at 0.6950 0.1795 0.6729; neighbours 4 O at 2.36–2.76 Å
Ag ×1 at 0.2670 0.7764 0.4356; neighbours 3 O at 2.42–2.70 Å
Ag ×1 at 0.7205 0.8490 0.2633; neighbours 3 O at 2.41–2.73 Å, 1 Ag at 2.69 Å
Ag ×1 at 0.1195 0.2280 0.5085; neighbours 3 O at 2.28–2.73 Å, 1 Ag at 2.69 Å
Ag ×1 at 0.0939 0.0344 0.8860; neighbours 4 O at 2.25–2.54 Å
Ag ×1 at 0.7864 0.7485 0.5633; neighbours 3 O at 2.34–2.54 Å
O ×1 at 0.2246 0.8835 0.1854; neighbours 1 V at 1.76 Å, 1 Mg at 1.99 Å, 3 Ag at 2.42–2.73 Å
O ×1 at 0.1661 0.3595 0.2448; neighbours 1 V at 1.74 Å, 1 Mg at 1.99 Å, 2 Ag at 2.59–2.62 Å
O ×1 at 0.6821 0.8497 0.9947; neighbours 1 V at 1.68 Å, 2 Ag at 2.37–2.41 Å
O ×1 at 0.5137 0.4894 0.7157; neighbours 1 V at 1.73 Å, 3 Ag at 2.28–2.39 Å
O ×1 at 0.0878 0.4392 0.8956; neighbours 1 V at 1.76 Å, 1 Mg at 1.93 Å, 2 Ag at 2.36 Å
O ×1 at 0.5755 0.3421 0.0889; neighbours 1 V at 1.70 Å, 1 Mg at 1.93 Å, 1 Ag at 2.54 Å
O ×1 at 0.2831 0.8420 0.7376; neighbours 1 V at 1.73 Å, 4 Ag at 2.25–2.70 Å
O ×1 at 0.6704 0.3414 0.3996; neighbours 1 V at 1.69 Å, 3 Ag at 2.40–2.76 Å
Volume 234.0 Å³ per formula unit, formation energy -23.36 eV per formula unit